## Lowest-energy products of mixtures of solids, 0 K (computed)

20 PrBr3 + 20 Nd -> 14 Pr + 5 Nd4Br9 + 3 Pr2Br5   -2.65 ± 0.8 eV
2 PBr3 + 3 Rh -> 2 RhBr3 + RhP2   -3.00 ± 0.2 eV
6 GeF2 + 6 ReF7 -> Re + 6 GeF4 + 5 ReF6   -17.41 ± 0.8 eV
ZnSe + Ru: no products of lower energy found
IrCl3 + AcCl3: no products of lower energy found
ZnCl2 + RhCl3: no products of lower energy found

---

## PrH6C3O9 polymorphs (±7 meV/atom)

a) P-1, 195.0 Å³ per formula unit, relative energy 2 meV/atom; a = 6.029 Å, b = 7.558 Å, c = 8.859 Å, α = 98.2 °, β = 99.2 °, γ = 97.1 °
   Pr: 9 O at 2.45–2.59 Å
   H: 1 O at 0.97 Å
   C: 2 O at 1.24–1.26 Å, 1 C at 1.54 Å
   O: 0 to 1 C at 1.24–1.26 Å, 0 to 2 Pr at 2.45–2.59 Å, 0 to 2 H at 0.97 Å
b) P2_1/c, 199.5 Å³ per formula unit, relative energy 0 meV/atom; a = 9.791 Å, b = 8.155 Å, c = 10.109 Å, β = 98.7 °
   Pr: 10 O at 2.42–3.35 Å
   H: 1 O at 0.97 Å
   C: 2 O at 1.24–1.27 Å, 1 C at 1.54 Å
   O: 0 to 2 H at 0.97 Å, 0 to 2 Pr at 2.42–3.35 Å, 0 to 1 C at 1.24–1.27 Å

---

## PrH3CSO7 polymorphs (±8 kJ/mol)

a) P4_1, 139.3 Å³ per formula unit, relative energy 0.0 kJ/mol
   Pr: 9 O at 2.36–2.74 Å
   H: 0 to 1 C at 1.09 Å, 0 to 1 O at 0.97 Å
   C: 1 H at 1.09 Å, 2 O at 1.25 Å
   S: 4 O at 1.46–1.48 Å
   O: 0 to 1 S at 1.46–1.48 Å, 1 to 2 Pr at 2.36–2.74 Å, 0 to 1 C at 1.25 Å, 0 to 2 H at 0.97 Å
b) P4_3, 139.3 Å³ per formula unit, relative energy 0.0 kJ/mol
   Pr: 9 O at 2.36–2.74 Å
   H: 0 to 1 C at 1.09 Å, 0 to 1 O at 0.97 Å
   C: 1 H at 1.09 Å, 2 O at 1.25 Å
   S: 4 O at 1.46–1.48 Å
   O: 0 to 1 S at 1.46–1.48 Å, 1 to 2 Pr at 2.36–2.74 Å, 0 to 1 C at 1.25 Å, 0 to 2 H at 0.97 Å